Crystal structure (computed, ±0.03 eV/atom)

Co5Te3O16
Space group Cm (No. 8), 48 atoms in the conventional cell
Cell: a = 10.195 Å, b = 5.887 Å, c = 8.788 Å, β = 90.48 °
Co ×2 at 0.1873 0.5000 0.5090
Co ×2 at 0.3287 0.5000 0.1970
Co ×2 at 0.8463 0.5000 0.9755
Co ×4 at 0.9166 0.2555 0.7168
Te ×4 at 0.0796 0.2528 0.2101
Te ×2 at 0.6642 0.5000 0.7132
O ×4 at 0.0823 0.2464 0.6066
O ×2 at 0.0100 0.5000 0.3365
O ×2 at 0.1495 0.5000 0.0838
O ×2 at 0.5039 0.5000 0.3229
O ×2 at 0.5004 0.5000 0.8234
O ×4 at 0.2292 0.2711 0.3324
O ×2 at 0.6614 0.5000 0.0953
O ×2 at 0.3395 0.5000 0.6098
O ×4 at 0.7667 0.2860 0.8456
O ×2 at 0.8331 0.5000 0.6055
O ×4 at 0.9245 0.2525 0.0939
O ×2 at 0.9778 0.5000 0.8347
Volume 263.7 Å³ per formula unit, formation energy -1.069 eV/atom